Relaxed crystal structure (calculated, ±0.07 eV per atom)

LiNpRh2
Space group Fm-3m (No. 225), 16 atoms in the conventional cell
Cell: a = 6.373 Å
Li ×4 at 0.0000 0.0000 0.0000; neighbours 8 Rh at 2.76 Å, 6 Np at 3.19 Å
Np ×4 at 0.0000 0.5000 0.0000; neighbours 8 Rh at 2.76 Å, 6 Li at 3.19 Å, 12 Np at 4.51 Å
Rh ×8 at 0.2500 0.2500 0.7500; neighbours 4 Np at 2.76 Å, 4 Li at 2.76 Å, 6 Rh at 3.19 Å
Volume 64.7 Å³ per formula unit, formation energy -1.57 eV per formula unit
Same arrangement of atoms: PmAg2Sn